# Crystal structures (calculated, ±1.2 kcal/mol per atom)

Be4TaMo
Space group P-3m1 (No. 164), 12 atoms in the conventional cell
Cell: a = 4.521 Å, c = 7.377 Å
Ta ×2 at 0.3333 0.6667 0.9288
Be ×1 at 0.0000 0.0000 0.5000
Be ×1 at 0.0000 0.0000 0.0000
Be ×6 at 0.6576 0.8288 0.2535
Mo ×2 at 0.6667 0.3333 0.4399
Volume 65.3 Å³ per formula unit, formation energy -36 kcal/mol
Same arrangement of atoms: ZrTiMn4, HfTiFe4, TiTaFe4, ErThRe4

Zr5RuSb3
Space group P6_3/mcm (No. 193), 18 atoms in the conventional cell
Cell: a = 8.600 Å, c = 5.809 Å
Zr ×4 at 0.3333 0.6667 0.0000
Zr ×6 at 0.7415 0.0000 0.7500
Sb ×6 at 0.3921 0.0000 0.7500
Ru ×2 at 0.0000 0.0000 0.0000
Volume 186.0 Å³ per formula unit, formation energy -157 kcal/mol
Same arrangement of atoms: Lu5CuPb3, Pr5CuBi3, Nd5CuBi3, U5CrSb3

La2Ni22C3
Space group Cmce (No. 64), 216 atoms in the conventional cell
Cell: a = 11.362 Å, b = 14.961 Å, c = 14.648 Å
La ×8 at 0.7500 0.9351 0.2500
La ×8 at 0.0000 0.7069 0.4719
Ni ×16 at 0.8255 0.9628 0.5715
Ni ×16 at 0.8204 0.7513 0.8183
Ni ×16 at 0.6769 0.9242 0.4514
Ni ×16 at 0.7788 0.1890 0.4518
Ni ×16 at 0.1088 0.7855 0.1569
Ni ×16 at 0.8887 0.6188 0.9222
Ni ×8 at 0.0000 0.6612 0.7885
Ni ×8 at 0.0000 0.5621 0.6561
Ni ×16 at 0.1714 0.1255 0.3001
Ni ×16 at 0.8712 0.9247 0.8688
Ni ×8 at 0.0000 0.3575 0.9120
Ni ×8 at 0.0000 0.8230 0.7643
Ni ×8 at 0.0000 0.9984 0.6749
Ni ×4 at 0.0000 0.5000 0.5000
Ni ×4 at 0.0000 0.0000 0.5000
C ×8 at 0.0000 0.4478 0.7097
C ×16 at 0.2548 0.8127 0.4163
Volume 311.2 Å³ per formula unit, formation energy -76 kcal/mol

PbCl2
Space group P4_2/mnm (No. 136), 6 atoms in the conventional cell
Cell: a = 6.670 Å, c = 4.387 Å
Pb ×2 at 0.5000 0.5000 0.0000
Cl ×4 at 0.8026 0.8026 0.0000
Volume 97.6 Å³ per formula unit, formation energy -81 kcal/mol
Same arrangement of atoms: DyBr2, NdCl2, SnO2, CaCl2

CaTi2O6
Space group C2/c (No. 15), 36 atoms in the conventional cell
Cell: a = 11.172 Å, b = 9.095 Å, c = 5.015 Å, β = 115.08 °
Ca ×4 at 0.0000 0.2431 0.7500
Ti ×8 at 0.2713 0.5970 0.0363
O ×8 at 0.1418 0.2554 0.5213
O ×8 at 0.3525 0.4311 0.9415
O ×8 at 0.1504 0.4276 0.0605
Volume 115.4 Å³ per formula unit, formation energy -560 kcal/mol

Na3Li6Mn5O9
Space group Cm (No. 8), 46 atoms in the conventional cell
Cell: a = 5.817 Å, b = 10.025 Å, c = 9.093 Å, β = 101.91 °
Na ×4 at 0.5009 0.3345 0.5165
Na ×2 at 0.5128 0.0000 0.5025
Li ×4 at 0.8257 0.1582 0.9337
Li ×2 at 0.9307 0.0000 0.7517
Li ×4 at 0.2093 0.1405 0.0165
Li ×2 at 0.6581 0.0000 0.0531
Mn ×4 at 0.5842 0.1798 0.2433
Mn ×4 at 0.4188 0.1536 0.7588
Mn ×2 at 0.0871 0.0000 0.2458
O ×4 at 0.5255 0.1815 0.9998
O ×4 at 0.7452 0.1668 0.7072
O ×2 at 0.2168 0.0000 0.6687
O ×4 at 0.2886 0.1639 0.3353
O ×2 at 0.7576 0.0000 0.2967
O ×2 at 0.9895 0.0000 0.0057
Volume 259.4 Å³ per formula unit, formation energy -971 kcal/mol

Sn4As3
Space group Cm (No. 8), 14 atoms in the conventional cell
Cell: a = 17.511 Å, b = 4.032 Å, c = 5.023 Å, β = 100.06 °
Sn ×2 at 0.2023 0.5000 0.1558
Sn ×2 at 0.2899 0.0000 0.8281
Sn ×2 at 0.4335 0.0000 0.2794
Sn ×2 at 0.0670 0.5000 0.7245
As ×2 at 0.4843 0.5000 0.9536
As ×2 at 0.1566 0.0000 0.4577
As ×2 at 0.3663 0.5000 0.6009
Volume 174.6 Å³ per formula unit, formation energy -4 kcal/mol

Pb4BPO8
Space group P2_1/c (No. 14), 56 atoms in the conventional cell
Cell: a = 10.101 Å, b = 6.936 Å, c = 12.902 Å, β = 112.99 °
B ×4 at 0.5417 0.7329 0.8623
P ×4 at 0.1032 0.7490 0.8979
Pb ×4 at 0.1310 0.2255 0.9320
Pb ×4 at 0.5462 0.1967 0.9242
Pb ×4 at 0.2386 0.9887 0.7045
Pb ×4 at 0.2294 0.4920 0.7329
O ×4 at 0.2886 0.2167 0.8354
O ×4 at 0.0661 0.8599 0.7868
O ×4 at 0.9642 0.6691 0.9039
O ×4 at 0.1749 0.8913 0.9963
O ×4 at 0.3124 0.2505 0.1130
O ×4 at 0.2102 0.5826 0.9096
O ×4 at 0.4682 0.5837 0.7950
O ×4 at 0.5240 0.1298 0.0950
Volume 208.0 Å³ per formula unit, formation energy -601 kcal/mol